Polymorphs of ZrTiCr4 (calculated, ±7 meV/atom)

a) F-43m, 87.5 Å³ per formula unit, energy above the lowest 0 meV/atom
   Zr: 12 Cr at 2.92 Å, 4 Ti at 3.05 Å
   Ti: 12 Cr at 2.92 Å, 4 Zr at 3.05 Å
   Cr: 6 Cr at 2.49 Å, 3 Ti at 2.92 Å, 3 Zr at 2.92 Å
b) P-3m1, 87.5 Å³ per formula unit, energy above the lowest 19 meV/atom
   Zr: 12 Cr at 2.93–2.97 Å, 1 Ti at 3.05 Å, 3 Zr at 3.07 Å
   Ti: 12 Cr at 2.81–2.92 Å, 3 Ti at 3.03 Å, 1 Zr at 3.05 Å
   Cr: 6 Cr at 2.44 Å, 6 Ti at 2.92 Å
   Cr: 6 Cr at 2.55 Å, 6 Zr at 2.93 Å
   Cr: 6 Cr at 2.44–2.55 Å, 3 Ti at 2.81–2.91 Å, 3 Zr at 2.95–2.97 Å

* * *

Crystal structures (±0.05 eV per atom)

### Sr2MgCrZrO6
Space group Immm (No. 71), 22 atoms in the conventional cell
Cell: a = 5.626 Å, b = 5.690 Å, c = 10.117 Å
Sr ×4 at 0.5000 0.0000 0.6803; neighbours 8 O at 2.72–3.06 Å
Mg ×2 at 0.5000 0.0000 0.0000; neighbours 4 O at 1.98 Å
Zr ×2 at 0.0000 0.0000 0.5000; neighbours 6 O at 2.05–2.11 Å
Cr ×2 at 0.5000 0.5000 0.5000; neighbours 4 O at 1.95 Å
O ×8 at 0.2456 0.2413 0.0000; neighbours 1 Cr at 1.95 Å, 1 Mg at 1.98 Å, 1 Zr at 2.05 Å, 2 Sr at 2.72 Å
O ×4 at 0.5000 0.5000 0.7917; neighbours 1 Zr at 2.11 Å, 4 Sr at 2.83–3.06 Å
Volume 161.9 Å³ per formula unit, formation energy -30.56 eV per formula unit

---

### W3Se4S2
Space group P-6m2 (No. 187), 9 atoms in the conventional cell
Cell: a = 3.233 Å, c = 27.977 Å
W ×2 at 0.0000 0.0000 0.2742; neighbours 6 Se at 2.52 Å
W ×1 at 0.3333 0.6667 0.5000; neighbours 6 S at 2.42 Å
Se ×2 at 0.3333 0.6667 0.2139; neighbours 3 W at 2.52 Å
Se ×2 at 0.3333 0.6667 0.6654; neighbours 3 W at 2.52 Å
S ×2 at 0.0000 0.0000 0.5551; neighbours 3 W at 2.42 Å
Volume 253.2 Å³ per formula unit, formation energy -6.16 eV per formula unit

---

### ZnSb
Space group Pbca (No. 61), 16 atoms in the conventional cell
Cell: a = 6.157 Å, b = 7.700 Å, c = 8.079 Å
Zn ×8 at 0.4573 0.6091 0.8707; neighbours 4 Sb at 2.64–2.87 Å, 1 Zn at 2.73 Å
Sb ×8 at 0.1433 0.5827 0.1090; neighbours 4 Zn at 2.64–2.87 Å, 1 Sb at 2.80 Å
Volume 47.9 Å³ per formula unit, formation energy -0.19 eV per formula unit

---

### NaCaHf3P3S3O24
Space group P1 (No. 1), 105 atoms in the conventional cell
Cell: a = 8.809 Å, b = 8.820 Å, c = 22.848 Å, α = 89.74 °, β = 89.91 °, γ = 60.12 °
Na: neighbours 6 to 7 O at 2.33–2.96 Å
Ca: neighbours 6 O at 2.19–2.38 Å
Hf: neighbours 6 O at 1.97–2.15 Å
P: neighbours 4 O at 1.48–1.55 Å
S: neighbours 4 O at 1.43–1.49 Å
O: neighbours 0 to 1 S at 1.43–1.49 Å, 0 to 1 Hf at 1.97–2.15 Å, 0 to 1 P at 1.48–1.55 Å, 0 to 1 Ca at 2.19–2.38 Å, 0 to 1 Na at 2.33–2.96 Å
Volume 513.1 Å³ per formula unit, formation energy -93.54 eV per formula unit

* * *

Crystal structures (±3 kJ/mol per atom)

CuCrZrS4
Space group Cm (No. 8), 14 atoms in the conventional cell
Cell: a = 13.025 Å, b = 3.571 Å, c = 6.045 Å, β = 116.25 °
Zr ×2 at 0.7555 0.0000 0.7472; neighbours 6 S at 2.51–2.56 Å
Cr ×2 at 0.7443 0.5000 0.2571; neighbours 6 S at 2.43–2.46 Å
Cu ×2 at 0.9995 0.5000 0.4773; neighbours 6 S at 2.37–2.67 Å
S ×2 at 0.8798 0.5000 0.6982; neighbours 1 Cu at 2.46 Å, 1 Cr at 2.46 Å, 2 Zr at 2.51 Å
S ×2 at 0.6252 0.0000 0.2896; neighbours 1 Cu at 2.37 Å, 2 Cr at 2.43 Å, 1 Zr at 2.53 Å
S ×2 at 0.8651 0.0000 0.2179; neighbours 2 Cr at 2.46 Å, 2 Cu at 2.51 Å, 1 Zr at 2.56 Å
S ×2 at 0.6303 0.5000 0.8127; neighbours 1 Cr at 2.43 Å, 2 Zr at 2.56 Å, 2 Cu at 2.67 Å
Volume 126.1 Å³ per formula unit, formation energy -760 kJ/mol

HgBi2O6
Space group P4_2/mnm (No. 136), 18 atoms in the conventional cell
Cell: a = 4.962 Å, c = 10.172 Å
Hg ×2 at 0.0000 0.0000 0.0000; neighbours 6 O at 2.22–2.31 Å
Bi ×4 at 0.0000 0.0000 0.3327; neighbours 6 O at 2.09–2.13 Å
O ×8 at 0.2022 0.7978 0.8211; neighbours 2 Bi at 2.09–2.11 Å, 1 Hg at 2.31 Å
O ×4 at 0.1831 0.8169 0.5000; neighbours 2 Bi at 2.13 Å, 1 Hg at 2.22 Å
Volume 125.2 Å³ per formula unit, formation energy -595 kJ/mol

PdC4N2Br4
Space group P-1 (No. 2), 22 atoms in the conventional cell
Cell: a = 7.279 Å, b = 8.264 Å, c = 10.294 Å, α = 99.83 °, β = 90.01 °, γ = 116.01 °
Pd ×1 at 0.0000 0.0000 0.0000; neighbours 4 Br at 2.41 Å
Pd ×1 at 0.5000 0.0000 0.5000; neighbours 4 Br at 2.41 Å
C ×2 at 0.4491 0.6788 0.8836; neighbours 1 N at 1.20 Å
C ×2 at 0.5062 0.8243 0.1240; neighbours 1 N at 1.32 Å, 1 Br at 1.90 Å
C ×2 at 0.7349 0.6813 0.3842; neighbours 1 N at 1.20 Å
C ×2 at 0.8196 0.8256 0.6248; neighbours 1 N at 1.32 Å, 1 Br at 1.90 Å
Br ×2 at 0.9504 0.6948 0.0135; neighbours 1 Pd at 2.41 Å
Br ×2 at 0.2458 0.6948 0.5137; neighbours 1 Pd at 2.41 Å
Br ×2 at 0.7816 0.0027 0.1770; neighbours 1 C at 1.90 Å, 1 Pd at 2.42 Å
Br ×2 at 0.7207 0.0032 0.6776; neighbours 1 C at 1.90 Å, 1 Pd at 2.42 Å
N ×2 at 0.4915 0.7483 0.9985; neighbours 2 C at 1.20–1.32 Å
N ×2 at 0.7597 0.7500 0.4992; neighbours 2 C at 1.20–1.32 Å
Volume 273.1 Å³ per formula unit, formation energy 1094 kJ/mol

* * *

Polymorphs of ZrCr3Al (±3 kJ/mol)

a) P-1, 74.3 Å³ per formula unit, energy above the lowest 0.0 kJ/mol; a = 5.062 Å, b = 5.097 Å, c = 6.346 Å, α = 79.0 °, β = 67.8 °, γ = 88.7 °
   Zr (0.416, 0.721, 0.170): 11 Cr at 2.78–3.35 Å, 4 Al at 2.94–3.03 Å, 2 Zr at 3.14–3.30 Å
   Al (0.000, 0.000, 0.000): 2 Al at 2.55 Å, 6 Cr at 2.65–2.72 Å, 4 Zr at 2.94–3.02 Å
   Al (0.000, 0.500, 0.000): 2 Al at 2.55 Å, 6 Cr at 2.64 Å, 4 Zr at 3.01–3.03 Å
   Cr (0.902, 0.825, 0.663): 7 Cr at 2.25–3.21 Å, 2 Al at 2.64–2.68 Å, 4 Zr at 2.92–3.35 Å
   Cr (0.795, 0.641, 0.408): 8 Cr at 2.25–3.04 Å, 2 Al at 2.64–2.72 Å, 3 Zr at 2.78–2.93 Å
   Cr (0.396, 0.823, 0.652): 7 Cr at 2.30–3.21 Å, 2 Al at 2.65 Å, 4 Zr at 3.06–3.27 Å
b) Cmcm, 75.8 Å³ per formula unit, energy above the lowest 68.5 kJ/mol; a = 5.328 Å, b = 11.602 Å, c = 4.904 Å
   Zr (0.000, 0.403, 0.750): 12 Cr at 2.89–3.46 Å, 4 Al at 3.14 Å, 2 Zr at 3.33 Å
   Al (0.000, 0.000, 0.000): 2 Al at 2.45 Å, 6 Cr at 2.55–2.61 Å, 4 Zr at 3.14 Å
   Cr (0.772, 0.169, 0.750): 7 Cr at 2.16–3.10 Å, 2 Al at 2.61 Å, 4 Zr at 2.97–3.41 Å
   Cr (0.500, 0.307, 0.750): 6 Cr at 2.16–2.75 Å, 2 Al at 2.55 Å, 4 Zr at 2.89–3.46 Å